Crystal structures (calculated, from a machine-learned potential, ±1.2 kcal/mol per atom)

ScRu3
Space group Pm-3m (No. 221), 4 atoms in the conventional cell
Cell: a = 3.897 Å
Sc ×1; neighbours 12 Ru at 2.76 Å, 6 Sc at 3.90 Å
Ru ×3; neighbours 4 Sc at 2.76 Å, 8 Ru at 2.76 Å
Volume 59.2 Å³ per formula unit, formation energy -1 kcal/mol

---

KDyH4P2O9
Space group P2_1/c (No. 14), 68 atoms in the conventional cell
Cell: a = 7.743 Å, b = 10.498 Å, c = 10.162 Å, β = 93.41 °
K ×4; neighbours 8 O at 2.68–3.18 Å
Dy ×4; neighbours 7 O at 2.27–2.48 Å
P ×4; neighbours 4 O at 1.51–1.62 Å
P ×4; neighbours 4 O at 1.50–1.62 Å
H ×4; neighbours 1 O at 0.97 Å
H ×4; neighbours 1 O at 0.97 Å
H ×4; neighbours 1 O at 0.97 Å
H ×4; neighbours 1 O at 0.98 Å
O ×4; neighbours 1 P at 1.52 Å, 1 Dy at 2.32 Å, 1 K at 2.76 Å
O ×4; neighbours 1 P at 1.52 Å, 1 Dy at 2.29 Å, 1 K at 2.68 Å
O ×4; neighbours 1 P at 1.52 Å, 1 Dy at 2.32 Å, 1 K at 2.74 Å
O ×4; neighbours 1 P at 1.51 Å, 1 Dy at 2.27 Å, 1 K at 2.94 Å
O ×4; neighbours 2 P at 1.62 Å, 1 K at 2.79 Å
O ×4; neighbours 2 H at 0.97–0.98 Å, 1 Dy at 2.48 Å
O ×4; neighbours 2 H at 0.97 Å, 2 K at 2.73–3.18 Å
O ×4; neighbours 1 P at 1.50 Å, 1 Dy at 2.28 Å, 1 K at 2.79 Å
O ×4; neighbours 1 P at 1.52 Å, 1 Dy at 2.30 Å
Volume 206.1 Å³ per formula unit, formation energy -916 kcal/mol